Polymorphs of Na3Tc (calculated, ±3 kJ/mol)

A) I4/mmm, 106.6 Å³ per formula unit, relative energy 1.4 kJ/mol
   Na: 8 Na at 3.31–3.38 Å, 4 Tc at 3.38 Å
   Na: 4 Tc at 3.31 Å, 8 Na at 3.38 Å
   Tc: 12 Na at 3.31–3.38 Å
B) P6_3/mmc, 107.5 Å³ per formula unit, relative energy 0.0 kJ/mol
   Na: 8 Na at 3.20–3.53 Å, 4 Tc at 3.31–3.36 Å
   Tc: 12 Na at 3.31–3.36 Å
C) Fm-3m, 107.6 Å³ per formula unit, relative energy 2.8 kJ/mol
   Na: 10 Na at 3.27–3.78 Å, 4 Tc at 3.27 Å
   Na: 8 Na at 3.27 Å, 6 Tc at 3.78 Å
   Tc: 14 Na at 3.27–3.78 Å

Polymorphs of Na3Ti2Si2PO12 (±3 kcal/mol)

A) Cc, 238.3 Å³ per formula unit, relative energy 1.9 kcal/mol; a = 15.120 Å, b = 8.775 Å, c = 8.819 Å, β = 125.4 °
   Na: 6 to 8 O at 2.32–2.95 Å
   Ti: 6 O at 1.80–2.12 Å
   Si: 4 O at 1.60–1.64 Å
   P: 4 O at 1.52–1.54 Å
   O: 0 to 1 P at 1.52–1.54 Å, 1 Ti at 1.80–2.12 Å, 1 to 3 Na at 2.32–2.95 Å, 0 to 1 Si at 1.60–1.64 Å
B) Cc, 239.1 Å³ per formula unit, relative energy 0.0 kcal/mol; a = 15.163 Å, b = 8.771 Å, c = 8.766 Å, β = 124.9 °
   Na: 6 to 8 O at 2.29–2.99 Å
   Ti: 6 O at 1.79–2.18 Å
   Si: 4 O at 1.60–1.64 Å
   P: 4 O at 1.53–1.54 Å
   O: 0 to 1 Si at 1.60–1.64 Å, 1 Ti at 1.79–2.18 Å, 1 to 3 Na at 2.29–2.99 Å, 0 to 1 P at 1.53–1.54 Å

Polymorphs of Na3Ti8O16 (±17 kJ/mol)

a) Pm, 286.5 Å³ per formula unit, energy above the lowest 0.0 kJ/mol; a = 9.153 Å, b = 2.937 Å, c = 10.655 Å, β = 90.1 °
   Na: 8 O at 2.35–2.61 Å
   Ti: 6 O at 1.89–2.05 Å
   O: 3 Ti at 1.89–2.05 Å, 0 to 2 Na at 2.35–2.61 Å

b) Pmmn, 312.5 Å³ per formula unit, energy above the lowest 131.3 kJ/mol; a = 6.046 Å, b = 12.101 Å, c = 8.543 Å
   Na: 4 O at 2.11–2.14 Å
   Ti: 6 O at 1.94–2.05 Å
   O: 3 Ti at 1.94–2.05 Å, 0 to 1 Na at 2.11–2.14 Å